# Relaxed crystal structures (computed, ±5 kJ/mol per atom)

Ca2FeH4P2O10
Space group P-1 (No. 2), 19 atoms in the conventional cell
Cell: a = 5.446 Å, b = 5.709 Å, c = 6.521 Å, α = 90.04 °, β = 102.61 °, γ = 108.37 °
Ca ×2 at 0.1672 0.4028 0.7678; neighbours 8 O at 2.31–2.69 Å
Fe ×1 at 0.5000 0.0000 0.0000; neighbours 6 O at 2.11–2.19 Å
P ×2 at 0.1496 0.2394 0.2336; neighbours 4 O at 1.51–1.56 Å
H ×2 at 0.4167 0.7227 0.3357; neighbours 1 O at 0.98 Å
H ×2 at 0.3128 0.0653 0.5726; neighbours 1 O at 0.99 Å
O ×2 at 0.3817 0.2966 0.1182; neighbours 1 P at 1.56 Å, 1 Fe at 2.19 Å, 2 Ca at 2.46–2.50 Å
O ×2 at 0.1177 0.9957 0.3328; neighbours 1 P at 1.51 Å, 1 Ca at 2.31 Å
O ×2 at 0.4337 0.1540 0.7059; neighbours 2 H at 0.98 Å, 1 Fe at 2.12 Å, 1 Ca at 2.42 Å
O ×2 at 0.8971 0.2401 0.0675; neighbours 1 P at 1.55 Å, 1 Fe at 2.11 Å, 2 Ca at 2.46–2.69 Å
O ×2 at 0.1986 0.4538 0.3981; neighbours 1 P at 1.55 Å, 2 Ca at 2.43–2.47 Å
Volume 187.2 Å³ per formula unit, formation energy -4316 kJ/mol

LiSnPO4
Space group P2_1/c (No. 14), 28 atoms in the conventional cell
Cell: a = 5.574 Å, b = 9.809 Å, c = 8.747 Å, β = 120.71 °
Li ×4 at 0.1889 0.1661 0.5016; neighbours 4 O at 1.86–2.13 Å
Sn ×4 at 0.2593 0.6400 0.4810; neighbours 5 O at 2.15–2.91 Å
P ×4 at 0.8592 0.4138 0.2204; neighbours 4 O at 1.50–1.57 Å
O ×4 at 0.4443 0.6123 0.8472; neighbours 1 P at 1.50 Å, 1 Li at 1.86 Å, 1 Sn at 2.83 Å
O ×4 at 0.0410 0.8305 0.3867; neighbours 1 P at 1.55 Å, 1 Li at 1.97 Å, 1 Sn at 2.15 Å
O ×4 at 0.0261 0.3662 0.4200; neighbours 1 P at 1.57 Å, 1 Li at 2.13 Å, 2 Sn at 2.17–2.91 Å
O ×4 at 0.9373 0.5649 0.2214; neighbours 1 P at 1.54 Å, 1 Li at 1.97 Å, 1 Sn at 2.18 Å
Volume 102.8 Å³ per formula unit, formation energy -1549 kJ/mol